## Crystal structures (computed, from a machine-learned potential, ±1.5 kcal/mol per atom)

Th2NiC2
Space group I4/mmm (No. 139), 10 atoms in the conventional cell
Cell: a = 3.744 Å, c = 12.324 Å
Th ×4 at 0.5000 0.5000 0.8540; neighbours 5 C at 2.43–2.65 Å, 4 Ni at 3.20 Å, 9 Th at 3.60–3.74 Å
Ni ×2 at 0.5000 0.5000 0.5000; neighbours 2 C at 1.93 Å, 8 Th at 3.20 Å
C ×4 at 0.5000 0.5000 0.6569; neighbours 1 Ni at 1.93 Å, 5 Th at 2.43–2.65 Å
Volume 86.4 Å³ per formula unit, formation energy −56 kcal/mol

NiVH14O8F4
Space group P-1 (No. 2), 112 atoms in the conventional cell
Cell: a = 6.394 Å, b = 10.831 Å, c = 13.912 Å, α = 88.28 °, β = 87.93 °, γ = 80.51 °
V ×2 at 0.4926 0.2394 0.2646; neighbours 2 O at 1.62–2.26 Å, 4 F at 1.91–1.93 Å
V ×2 at 0.4848 0.7353 0.2423; neighbours 2 O at 1.62–2.22 Å, 4 F at 1.92–1.95 Å
Ni ×1 at 0.0000 0.0000 0.0000; neighbours 6 O at 2.02–2.07 Å
Ni ×1 at 0.0000 0.5000 0.0000; neighbours 6 O at 2.04 Å
Ni ×1 at 0.0000 0.5000 0.5000; neighbours 6 O at 2.02–2.07 Å
Ni ×1 at 0.0000 0.0000 0.5000; neighbours 6 O at 2.01–2.09 Å
H ×2 at 0.6049 0.0933 0.0659; neighbours 1 O at 0.98 Å
H ×2 at 0.6005 0.1053 0.9538; neighbours 1 O at 0.97 Å
H ×2 at 0.0441 0.8412 0.8565; neighbours 1 O at 0.98 Å
H ×2 at 0.8038 0.8596 0.8877; neighbours 1 O at 0.98 Å
H ×2 at 0.8191 0.8650 0.1327; neighbours 1 O at 0.97 Å
H ×2 at 0.0483 0.8761 0.1688; neighbours 1 O at 0.98 Å
H ×2 at 0.6742 0.6893 0.0438; neighbours 1 O at 0.97 Å
H ×2 at 0.6131 0.6228 0.9520; neighbours 1 O at 0.98 Å
H ×2 at 0.7809 0.3531 0.9126; neighbours 1 O at 0.97 Å
H ×2 at 0.9264 0.2720 0.9856; neighbours 1 O at 0.97 Å
H ×2 at 0.0515 0.4094 0.1802; neighbours 1 O at 0.98 Å
H ×2 at 0.8859 0.5339 0.1832; neighbours 1 O at 0.98 Å
H ×2 at 0.8013 0.3742 0.3802; neighbours 1 O at 0.98 Å
H ×2 at 0.0424 0.3541 0.3487; neighbours 1 O at 0.98 Å
H ×2 at 0.6025 0.6071 0.4538; neighbours 1 O at 0.97 Å
H ×2 at 0.5992 0.5871 0.5659; neighbours 1 O at 0.98 Å
H ×2 at 0.8176 0.3539 0.6222; neighbours 1 O at 0.97 Å
H ×2 at 0.0452 0.3615 0.6625; neighbours 1 O at 0.98 Å
H ×2 at 0.8924 0.0263 0.6843; neighbours 1 O at 0.97 Å
H ×2 at 0.0693 0.9059 0.6829; neighbours 1 O at 0.98 Å
H ×2 at 0.7472 0.8510 0.5421; neighbours 1 O at 0.97 Å
H ×2 at 0.9147 0.7715 0.4749; neighbours 1 O at 0.97 Å
H ×2 at 0.6268 0.1256 0.4540; neighbours 1 O at 0.97 Å
H ×2 at 0.6678 0.1807 0.5532; neighbours 1 O at 0.98 Å
H ×2 at 0.5463 0.9688 0.3040; neighbours 1 O at 0.97 Å
H ×2 at 0.6979 0.8752 0.3648; neighbours 1 O at 0.97 Å
H ×2 at 0.6842 0.3927 0.1326; neighbours 1 O at 0.97 Å
H ×2 at 0.4790 0.4678 0.1757; neighbours 1 O at 0.98 Å
O ×2 at 0.6864 0.0686 0.0069; neighbours 2 H at 0.97 Å, 1 Ni at 2.02 Å
O ×2 at 0.9460 0.8587 0.9117; neighbours 2 H at 0.98 Å, 1 Ni at 2.07 Å
O ×2 at 0.9603 0.8796 0.1127; neighbours 2 H at 0.97 Å, 1 Ni at 2.04 Å
O ×2 at 0.7144 0.6169 0.0034; neighbours 2 H at 0.97 Å, 1 Ni at 2.04 Å
O ×2 at 0.8434 0.3544 0.9751; neighbours 2 H at 0.97 Å, 1 Ni at 2.05 Å
O ×2 at 0.9431 0.4628 0.1429; neighbours 2 H at 0.98 Å, 1 Ni at 2.05 Å
O ×2 at 0.9443 0.3712 0.4040; neighbours 2 H at 0.98 Å, 1 Ni at 2.04 Å
O ×2 at 0.6873 0.5704 0.5072; neighbours 2 H at 0.97 Å, 1 Ni at 2.02 Å
O ×2 at 0.9624 0.3646 0.6044; neighbours 2 H at 0.97 Å, 1 Ni at 2.07 Å
O ×2 at 0.9774 0.9653 0.6426; neighbours 2 H at 0.97 Å, 1 Ni at 2.01 Å
O ×2 at 0.8291 0.8541 0.4819; neighbours 2 H at 0.97 Å, 1 Ni at 2.09 Å
O ×2 at 0.7100 0.1096 0.5114; neighbours 2 H at 0.97 Å, 1 Ni at 2.03 Å
O ×2 at 0.6337 0.8869 0.3021; neighbours 2 H at 0.97 Å, 1 V at 2.22 Å
O ×2 at 0.5374 0.3862 0.1498; neighbours 2 H at 0.97 Å, 1 V at 2.26 Å
O ×2 at 0.3707 0.6282 0.1981; neighbours 1 V at 1.62 Å
O ×2 at 0.4577 0.1417 0.3524; neighbours 1 V at 1.62 Å
F ×2 at 0.4397 0.1454 0.1565; neighbours 1 V at 1.91 Å
F ×2 at 0.7899 0.1898 0.2385; neighbours 1 V at 1.91 Å
F ×2 at 0.5584 0.3712 0.3431; neighbours 1 V at 1.93 Å
F ×2 at 0.2107 0.3305 0.2560; neighbours 1 V at 1.91 Å
F ×2 at 0.7697 0.6463 0.2548; neighbours 1 V at 1.93 Å
F ×2 at 0.4263 0.6970 0.3773; neighbours 1 V at 1.95 Å
F ×2 at 0.2427 0.8666 0.2465; neighbours 1 V at 1.92 Å
F ×2 at 0.5775 0.8076 0.1228; neighbours 1 V at 1.93 Å
Volume 237.3 Å³ per formula unit, formation energy −978 kcal/mol

Li9Co5Mn2O16
Space group P1 (No. 1), 32 atoms in the conventional cell
Cell: a = 2.833 Å, b = 6.307 Å, c = 14.946 Å, α = 88.85 °, β = 89.12 °, γ = 77.08 °
Li ×1 at 0.5529 0.8810 0.6729; neighbours 6 O at 1.87–2.30 Å
Li ×1 at 0.8348 0.3566 0.4432; neighbours 6 O at 2.04–2.22 Å
Li ×1 at 0.1059 0.8702 0.1995; neighbours 6 O at 1.99–2.46 Å
Li ×1 at 0.1802 0.6454 0.5558; neighbours 6 O at 2.04–2.25 Å
Li ×1 at 0.4608 0.1223 0.3204; neighbours 6 O at 1.95–2.19 Å
Li ×1 at 0.6901 0.6294 0.0695; neighbours 6 O at 1.98–2.28 Å
Li ×1 at 0.2828 0.3671 0.9383; neighbours 6 O at 1.99–2.15 Å
Li ×1 at 0.9165 0.1323 0.8019; neighbours 6 O at 2.01–2.23 Å
Li ×1 at 0.5075 0.9988 0.5025; neighbours 6 O at 2.01–2.06 Å
Mn ×1 at 0.6045 0.7489 0.8739; neighbours 6 O at 1.89–1.94 Å
Mn ×1 at 0.3818 0.2489 0.1260; neighbours 6 O at 1.87–2.17 Å
Co ×1 at 0.8739 0.2485 0.6220; neighbours 6 O at 1.82–1.97 Å
Co ×1 at 0.1402 0.7535 0.3783; neighbours 6 O at 1.80–1.96 Å
Co ×1 at 0.7792 0.4965 0.2530; neighbours 6 O at 1.89–1.97 Å
Co ×1 at 0.9711 0.0004 0.9977; neighbours 6 O at 1.91–1.93 Å
Co ×1 at 0.2369 0.5030 0.7483; neighbours 6 O at 1.88–1.96 Å
O ×1 at 0.0843 0.8021 0.7903; neighbours 2 Mn at 1.91 Å, 1 Co at 1.95 Å, 3 Li at 2.04–2.30 Å
O ×1 at 0.3478 0.3138 0.5437; neighbours 2 Co at 1.88 Å, 4 Li at 2.04–2.08 Å
O ×1 at 0.6301 0.7886 0.2895; neighbours 3 Co at 1.89–1.95 Å, 3 Li at 1.99–2.11 Å
O ×1 at 0.7209 0.5484 0.6666; neighbours 3 Co at 1.89–1.97 Å, 3 Li at 2.05–2.25 Å
O ×1 at 0.9966 0.0379 0.4038; neighbours 1 Co at 1.80 Å, 5 Li at 1.95–2.06 Å
O ×1 at 0.2533 0.5503 0.1647; neighbours 2 Co at 1.95–1.97 Å, 1 Mn at 1.95 Å, 3 Li at 2.00–2.12 Å
O ×1 at 0.7998 0.2993 0.0299; neighbours 1 Co at 1.91 Å, 2 Mn at 1.91–2.17 Å, 3 Li at 1.99–2.13 Å
O ×1 at 0.4557 0.0435 0.9112; neighbours 1 Mn at 1.90 Å, 2 Co at 1.93 Å, 3 Li at 2.04–2.23 Å
O ×1 at 0.0200 0.9593 0.5971; neighbours 1 Co at 1.82 Å, 5 Li at 1.87–2.04 Å
O ×1 at 0.2936 0.4536 0.3357; neighbours 3 Co at 1.90–1.96 Å, 3 Li at 2.05–2.22 Å
O ×1 at 0.4914 0.9495 0.0813; neighbours 2 Co at 1.91 Å, 1 Mn at 1.97 Å, 3 Li at 1.98–2.46 Å
O ×1 at 0.6681 0.6869 0.4570; neighbours 2 Co at 1.88 Å, 4 Li at 2.04–2.06 Å
O ×1 at 0.9598 0.1946 0.2163; neighbours 2 Mn at 1.87–2.10 Å, 1 Co at 1.95 Å, 3 Li at 2.01–2.19 Å
O ×1 at 0.1219 0.7008 0.9604; neighbours 1 Co at 1.93 Å, 2 Mn at 1.94 Å, 3 Li at 2.08–2.28 Å
O ×1 at 0.7530 0.4565 0.8371; neighbours 1 Mn at 1.89 Å, 2 Co at 1.96 Å, 3 Li at 2.07–2.15 Å
O ×1 at 0.3846 0.2121 0.7121; neighbours 3 Co at 1.88–1.96 Å, 3 Li at 2.01–2.13 Å
Volume 260.3 Å³ per formula unit, formation energy −1351 kcal/mol

AgBiSeS
Space group P4mm (No. 99), 4 atoms in the conventional cell
Cell: a = 3.973 Å, c = 5.974 Å
Ag ×1 at 0.5000 0.5000 0.0366; neighbours 1 S at 2.62 Å, 4 Se at 2.84 Å
Bi ×1 at 0.0000 0.0000 0.5250; neighbours 2 Se at 2.62–3.36 Å, 4 S at 2.82 Å
Se ×1 at 0.0000 0.0000 0.9632; neighbours 2 Bi at 2.62–3.36 Å, 4 Ag at 2.84 Å
S ×1 at 0.5000 0.5000 0.4752; neighbours 1 Ag at 2.62 Å, 4 Bi at 2.82 Å
Volume 94.3 Å³ per formula unit, formation energy −18 kcal/mol

BaCaMn4O8
Space group P-31m (No. 162), 14 atoms in the conventional cell
Cell: a = 5.458 Å, c = 7.573 Å
Ba ×1 at 0.0000 0.0000 0.0000; neighbours 12 O at 2.89–3.15 Å
Ca ×1 at 0.0000 0.0000 0.5000; neighbours 6 O at 2.34 Å
Mn ×4 at 0.3333 0.6667 0.7568; neighbours 4 O at 1.84–1.89 Å
O ×6 at 0.3273 0.3273 0.6994; neighbours 2 Mn at 1.89 Å, 1 Ca at 2.34 Å, 1 Ba at 2.89 Å
O ×2 at 0.3333 0.6667 0.0000; neighbours 2 Mn at 1.84 Å, 3 Ba at 3.15 Å
Volume 195.4 Å³ per formula unit, formation energy −712 kcal/mol

EuNi9In2
Space group P4/mbm (No. 127), 24 atoms in the conventional cell
Cell: a = 8.213 Å, c = 4.817 Å
Eu ×2 at 0.5000 0.5000 0.0000; neighbours 16 Ni at 3.00–3.26 Å, 4 In at 3.25 Å, 2 Eu at 4.82 Å
In ×4 at 0.6244 0.1244 0.0000; neighbours 12 Ni at 2.61–2.82 Å, 1 In at 2.89 Å, 2 Eu at 3.25 Å
Ni ×8 at 0.1760 0.6760 0.7514; neighbours 7 Ni at 2.38–2.51 Å, 3 In at 2.61–2.77 Å, 2 Eu at 3.26 Å
Ni ×8 at 0.7080 0.5655 0.5000; neighbours 8 Ni at 2.46–2.63 Å, 2 In at 2.82 Å, 2 Eu at 3.00 Å
Ni ×2 at 0.0000 0.5000 0.5000; neighbours 8 Ni at 2.38–2.46 Å, 4 In at 2.81 Å
Volume 162.5 Å³ per formula unit, formation energy −49 kcal/mol

SrH16O10
Space group P-1 (No. 2), 27 atoms in the conventional cell
Cell: a = 5.832 Å, b = 6.149 Å, c = 6.165 Å, α = 90.13 °, β = 92.51 °, γ = 90.40 °
Sr ×1 at 0.0000 0.0000 0.0000; neighbours 8 O at 2.59–2.62 Å
H ×2 at 0.6830 0.6337 0.7342; neighbours 1 O at 1.00 Å
H ×2 at 0.5356 0.7210 0.9142; neighbours 1 O at 0.97 Å
H ×2 at 0.7357 0.3965 0.2833; neighbours 1 O at 0.99 Å
H ×2 at 0.7763 0.4650 0.0461; neighbours 1 O at 0.98 Å
H ×2 at 0.7030 0.2912 0.6243; neighbours 1 O at 1.01 Å
H ×2 at 0.5682 0.0978 0.7134; neighbours 1 O at 0.97 Å
H ×2 at 0.7153 0.7436 0.3850; neighbours 1 O at 0.99 Å
H ×2 at 0.7640 0.9837 0.4512; neighbours 1 O at 0.98 Å
O ×2 at 0.6283 0.5118 0.5034; neighbours 1 O at 1.50 Å
O ×2 at 0.6960 0.7024 0.8822; neighbours 2 H at 0.97–1.00 Å, 1 Sr at 2.62 Å
O ×2 at 0.7855 0.3390 0.1421; neighbours 2 H at 0.98–0.99 Å, 1 Sr at 2.61 Å
O ×2 at 0.7255 0.1436 0.6912; neighbours 2 H at 0.97–1.01 Å, 1 Sr at 2.59 Å
O ×2 at 0.7509 0.8888 0.3236; neighbours 2 H at 0.98–0.99 Å, 1 Sr at 2.61 Å
Volume 220.9 Å³ per formula unit, formation energy −763 kcal/mol

CsAu3Se2
Space group P-3m1 (No. 164), 6 atoms in the conventional cell
Cell: a = 6.206 Å, c = 5.207 Å
Cs ×1 at 0.0000 0.0000 0.5000; neighbours 6 Se at 3.71 Å
Au ×3 at 0.0000 0.5000 0.0000; neighbours 2 Se at 2.44 Å
Se ×2 at 0.3333 0.6667 0.6826; neighbours 3 Au at 2.44 Å, 3 Cs at 3.71 Å
Volume 173.7 Å³ per formula unit, formation energy −58 kcal/mol

---

## Crystal structures (±3 kJ/mol per atom)

N3I2
Space group P1 (No. 1), 20 atoms in the conventional cell
Cell: a = 6.649 Å, b = 8.072 Å, c = 9.929 Å, α = 103.05 °, β = 102.79 °, γ = 101.14 °
I ×1 at 0.9576 0.9582 0.3020; neighbours 2 N at 1.94–2.26 Å, 1 I at 3.33 Å
I ×1 at 0.7431 0.1334 0.8657; neighbours 1 N at 2.04 Å
I ×1 at 0.7326 0.2854 0.2638; neighbours 1 N at 2.13 Å, 1 I at 3.33 Å
I ×1 at 0.0353 0.6427 0.0401; neighbours 1 N at 2.08 Å
I ×1 at 0.7896 0.6989 0.5899; neighbours 1 N at 2.05 Å
I ×1 at 0.2422 0.0630 0.9369; neighbours 1 N at 2.02 Å
I ×1 at 0.2826 0.3911 0.3381; neighbours 1 N at 2.11 Å
I ×1 at 0.0772 0.4267 0.6997; neighbours 1 N at 2.06 Å
N ×1 at 0.9994 0.1970 0.2185; neighbours 3 I at 2.11–2.26 Å
N ×1 at 0.0800 0.6415 0.6200; neighbours 2 I at 2.05–2.06 Å
N ×1 at 0.0370 0.1754 0.8294; neighbours 2 I at 2.02–2.04 Å
N ×1 at 0.1481 0.8200 0.2439; neighbours 2 I at 1.94–2.08 Å
N ×1 at 0.5374 0.5474 0.9938; neighbours 2 N at 1.27–1.51 Å
N ×1 at 0.4997 0.7885 0.0189; neighbours 2 N at 1.27–1.53 Å
N ×1 at 0.5411 0.6886 0.9161; neighbours 2 N at 1.27–1.51 Å
N ×1 at 0.4931 0.1026 0.5199; neighbours 2 N at 1.26–1.54 Å
N ×1 at 0.5005 0.6476 0.0987; neighbours 2 N at 1.27–1.53 Å
N ×1 at 0.4074 0.8456 0.4927; neighbours 2 N at 1.27–1.51 Å
N ×1 at 0.3571 0.9679 0.5724; neighbours 2 N at 1.27–1.54 Å
N ×1 at 0.5389 0.9785 0.4395; neighbours 2 N at 1.26–1.51 Å
Volume 122.3 Å³ per formula unit, formation energy 694 kJ/mol

---

Li3Mo2Ge3O12
Space group C2/c (No. 15), 160 atoms in the conventional cell
Cell: a = 12.190 Å, b = 17.340 Å, c = 10.427 Å, β = 124.77 °
Li ×8 at 0.3954 0.7021 0.3461; neighbours 4 O at 2.09–2.19 Å
Li ×8 at 0.7621 0.5783 0.0911; neighbours 4 O at 2.10–2.12 Å
Li ×4 at 0.5000 0.9075 0.2500; neighbours 4 O at 2.06–2.20 Å
Li ×4 at 0.5000 0.5936 0.7500; neighbours 4 O at 2.07–2.18 Å
Ge ×8 at 0.7472 0.6244 0.7526; neighbours 4 O at 1.74–1.76 Å
Ge ×8 at 0.8098 0.9367 0.6281; neighbours 4 O at 1.73–1.76 Å
Ge ×8 at 0.9386 0.6867 0.3799; neighbours 4 O at 1.73–1.77 Å
Mo ×4 at 0.0000 0.0000 0.0000; neighbours 6 O at 1.97–2.05 Å
Mo ×4 at 0.2500 0.7500 0.0000; neighbours 6 O at 1.92–1.97 Å
Mo ×4 at 0.0000 0.5000 0.5000; neighbours 6 O at 1.91–1.99 Å
Mo ×4 at 0.7500 0.2500 0.5000; neighbours 6 O at 1.98–2.05 Å
O ×8 at 0.6473 0.6591 0.3760; neighbours 1 Ge at 1.75 Å, 1 Mo at 1.97 Å, 1 Li at 2.19 Å
O ×8 at 0.6309 0.9457 0.1989; neighbours 1 Ge at 1.76 Å, 1 Mo at 1.99 Å, 1 Li at 2.06 Å
O ×8 at 0.4386 0.7449 0.5664; neighbours 1 Ge at 1.73 Å, 1 Mo at 1.99 Å, 1 Li at 2.17 Å
O ×8 at 0.6480 0.5584 0.1808; neighbours 1 Ge at 1.75 Å, 1 Mo at 1.99 Å, 1 Li at 2.10 Å
O ×8 at 0.4048 0.7924 0.0200; neighbours 1 Ge at 1.77 Å, 1 Mo at 1.92 Å
O ×8 at 0.4168 0.5973 0.8877; neighbours 1 Ge at 1.74 Å, 1 Mo at 1.97 Å, 1 Li at 2.18 Å
O ×8 at 0.6401 0.9558 0.4842; neighbours 1 Ge at 1.76 Å, 1 Mo at 1.96 Å, 1 Li at 2.20 Å
O ×8 at 0.6122 0.5074 0.9107; neighbours 1 Ge at 1.73 Å, 1 Mo at 2.05 Å, 2 Li at 2.07–2.11 Å
O ×8 at 0.7339 0.6476 0.9069; neighbours 1 Ge at 1.75 Å, 1 Mo at 1.98 Å, 1 Li at 2.12 Å
O ×8 at 0.7948 0.6885 0.1921; neighbours 1 Ge at 1.73 Å, 1 Mo at 2.05 Å, 2 Li at 2.11–2.13 Å
O ×8 at 0.9923 0.5910 0.3913; neighbours 1 Ge at 1.76 Å, 1 Mo at 1.91 Å
O ×8 at 0.3056 0.7978 0.2003; neighbours 1 Ge at 1.75 Å, 1 Mo at 1.97 Å, 1 Li at 2.09 Å
Volume 226.3 Å³ per formula unit, formation energy -3856 kJ/mol